# Relaxed crystal structure (calculated, from a machine-learned potential, ±0.7 kcal/mol per atom)

### Ca3Mn3As4O16
Space group P2_1/c (No. 14), 52 atoms in the conventional cell
Cell: a = 9.061 Å, b = 5.137 Å, c = 17.330 Å, β = 117.16 °
Ca ×4 at 0.1879 0.5418 0.2303
Ca ×2 at 0.5000 0.5000 0.5000
Mn ×4 at 0.3054 0.4771 0.6224
Mn ×2 at 0.0000 0.0000 0.5000
As ×4 at 0.4633 0.0166 0.3453
As ×4 at 0.0619 0.4898 0.3994
O ×4 at 0.6812 0.4491 0.2567
O ×4 at 0.7587 0.9484 0.0110
O ×4 at 0.0633 0.3804 0.3099
O ×4 at 0.3471 0.4291 0.1442
O ×4 at 0.9908 0.7037 0.8924
O ×4 at 0.4103 0.6447 0.9111
O ×4 at 0.9195 0.3044 0.4137
O ×4 at 0.5349 0.6544 0.6418
Volume 358.9 Å³ per formula unit, formation energy -1349 kcal/mol